# Relaxed crystal structures (calculated, from a machine-learned potential, ±0.05 eV/atom)

BaCaC2O6
Space group P2_1/m (No. 11), 20 atoms in the conventional cell
Cell: a = 6.513 Å, b = 5.216 Å, c = 8.054 Å, β = 106.13 °
Ba ×2; neighbours 11 O at 2.73–3.13 Å
Ca ×2; neighbours 7 O at 2.30–2.50 Å
C ×2; neighbours 3 O at 1.26–1.30 Å
C ×2; neighbours 3 O at 1.27 Å
O ×4; neighbours 1 C at 1.30 Å, 2 Ca at 2.35–2.50 Å, 1 Ba at 2.82 Å
O ×2; neighbours 1 C at 1.27 Å, 3 Ba at 2.73–2.90 Å
O ×4; neighbours 1 C at 1.29 Å, 1 Ca at 2.30 Å, 2 Ba at 2.83–2.88 Å
O ×2; neighbours 1 C at 1.26 Å, 1 Ca at 2.35 Å, 2 Ba at 3.13 Å
Volume 131.4 Å³ per formula unit, formation energy -2.540 eV/atom

RbAs
Space group P2_12_12_1 (No. 19), 16 atoms in the conventional cell
Cell: a = 6.526 Å, b = 6.852 Å, c = 11.935 Å
Rb ×4; neighbours 7 As at 3.41–3.95 Å, 10 Rb at 3.65–5.38 Å
Rb ×4; neighbours 8 As at 3.39–4.23 Å, 8 Rb at 3.65–4.67 Å
As ×4; neighbours 2 As at 2.49–2.51 Å, 8 Rb at 3.41–4.23 Å
As ×4; neighbours 2 As at 2.49–2.51 Å, 7 Rb at 3.39–3.95 Å
Volume 66.7 Å³ per formula unit, formation energy -0.511 eV/atom


Mg2NiN2
Space group C2/m (No. 12), 20 atoms in the conventional cell
Cell: a = 10.513 Å, b = 4.061 Å, c = 6.818 Å, β = 122.84 °
Mg ×4 at 0.8201 0.5000 0.9470; neighbours 4 N at 2.06–2.24 Å
Mg ×4 at 0.9546 0.0000 0.7588; neighbours 4 N at 2.08–2.23 Å
Ni ×4 at 0.6262 0.0000 0.6230; neighbours 3 N at 1.81–1.91 Å, 1 Ni at 2.24 Å
N ×4 at 0.8223 0.0000 0.9008; neighbours 1 Ni at 1.90 Å, 5 Mg at 2.06–2.24 Å
N ×4 at 0.0264 0.5000 0.3069; neighbours 2 Ni at 1.81–1.91 Å, 3 Mg at 2.11–2.23 Å
Volume 61.2 Å³ per formula unit, formation energy −0.452 eV/atom

TaN
Space group P1 (No. 1), 100 atoms in the conventional cell
Cell: a = 10.695 Å, b = 10.839 Å, c = 11.126 Å, α = 86.14 °, β = 89.17 °, γ = 82.28 °
Ta: neighbours 2 to 7 N at 1.87–2.97 Å, 0 to 4 Ta at 2.64–2.89 Å
N: neighbours 3 to 6 Ta at 1.87–2.97 Å
Volume 25.5 Å³ per formula unit, formation energy −0.700 eV/atom